# Relaxed crystal structures (computed, ±0.05 eV per atom)

### CaMg6Ce
Space group P4/mmm (No. 123), 8 atoms in the conventional cell
Cell: a = 6.773 Å, c = 4.699 Å
Ca ×1 at 0.5000 0.5000 0.0000; neighbours 12 Mg at 3.37 Å
Ce ×1 at 0.0000 0.0000 0.0000; neighbours 12 Mg at 3.34–3.39 Å, 2 Ce at 4.70 Å
Mg ×2 at 0.5000 0.0000 0.0000; neighbours 8 Mg at 3.35 Å, 2 Ca at 3.39 Å, 2 Ce at 3.39 Å
Mg ×4 at 0.7528 0.7528 0.5000; neighbours 2 Ce at 3.34 Å, 8 Mg at 3.35–3.42 Å, 2 Ca at 3.37 Å
Volume 215.5 Å³ per formula unit, formation energy -0.30 eV per formula unit

---

### Li2YbPb
Space group Fm-3m (No. 225), 16 atoms in the conventional cell
Cell: a = 6.913 Å
Li ×8 at 0.2500 0.2500 0.7500; neighbours 4 Yb at 2.99 Å, 4 Pb at 2.99 Å
Yb ×4 at 0.0000 0.0000 0.5000; neighbours 8 Li at 2.99 Å, 6 Pb at 3.46 Å
Pb ×4 at 0.0000 0.0000 0.0000; neighbours 8 Li at 2.99 Å, 6 Yb at 3.46 Å
Volume 82.6 Å³ per formula unit, formation energy -1.86 eV per formula unit
Same arrangement of atoms: DyYCu2, NpAu2Cd, LaPmGa2, MgEuCd2

---

### Ca5As3O12F
Space group P-1 (No. 2), 42 atoms in the conventional cell
Cell: a = 6.963 Å, b = 9.529 Å, c = 9.627 Å, α = 60.50 °, β = 88.12 °, γ = 88.94 °
Ca ×2 at 0.0043 0.6437 0.6993; neighbours 8 O at 2.33–2.86 Å
Ca ×2 at 0.2332 0.7726 0.9934; neighbours 1 F at 2.34 Å, 7 O at 2.35–3.07 Å
Ca ×2 at 0.7326 0.7488 0.2476; neighbours 1 F at 2.30 Å, 6 O at 2.35–2.62 Å
Ca ×2 at 0.5027 0.3117 0.3456; neighbours 8 O at 2.29–2.84 Å
Ca ×2 at 0.2552 0.9920 0.2452; neighbours 1 F at 2.31 Å, 7 O at 2.36–2.83 Å
As ×2 at 0.7628 0.9739 0.3958; neighbours 4 O at 1.67–1.69 Å
As ×2 at 0.7629 0.3889 0.6305; neighbours 4 O at 1.67 Å
As ×2 at 0.7256 0.6284 0.9734; neighbours 4 O at 1.68 Å
O ×2 at 0.9259 0.9254 0.2949; neighbours 1 As at 1.67 Å, 3 Ca at 2.36–3.07 Å
O ×2 at 0.0637 0.2733 0.0859; neighbours 1 As at 1.68 Å, 3 Ca at 2.35–2.70 Å
O ×2 at 0.4486 0.0966 0.6249; neighbours 1 As at 1.69 Å, 3 Ca at 2.37–2.62 Å
O ×2 at 0.4018 0.7224 0.2276; neighbours 1 As at 1.68 Å, 3 Ca at 2.35–2.83 Å
O ×2 at 0.2835 0.4802 0.8267; neighbours 1 As at 1.68 Å, 3 Ca at 2.37–2.61 Å
O ×2 at 0.2427 0.8255 0.6876; neighbours 1 As at 1.67 Å, 3 Ca at 2.29–2.73 Å
O ×2 at 0.9620 0.3696 0.7339; neighbours 1 As at 1.69 Å, 3 Ca at 2.36–2.63 Å
O ×2 at 0.7791 0.3121 0.5072; neighbours 1 As at 1.67 Å, 3 Ca at 2.33–2.71 Å
O ×2 at 0.2036 0.1240 0.4057; neighbours 1 As at 1.69 Å, 3 Ca at 2.41–2.63 Å
O ×2 at 0.4485 0.2317 0.1017; neighbours 1 As at 1.68 Å, 3 Ca at 2.38–2.84 Å
O ×2 at 0.7110 0.5871 0.5323; neighbours 1 As at 1.68 Å, 3 Ca at 2.34–2.86 Å
O ×2 at 0.2826 0.4814 0.1205; neighbours 1 As at 1.69 Å, 3 Ca at 2.44–2.52 Å
F ×2 at 0.2435 0.0180 0.9940; neighbours 3 Ca at 2.30–2.34 Å
Volume 277.8 Å³ per formula unit, formation energy -58.23 eV per formula unit

# Relaxed crystal structures (±0.05 eV/atom)

CoMn7P12O48
Space group P1 (No. 1), 68 atoms in the conventional cell
Cell: a = 7.948 Å, b = 8.332 Å, c = 11.149 Å, α = 90.04 °, β = 90.41 °, γ = 90.04 °
Mn: neighbours 6 O at 1.81–1.95 Å
Co: neighbours 6 O at 1.80–1.91 Å
P: neighbours 4 O at 1.51–1.61 Å
O: neighbours 1 P at 1.51–1.61 Å, 0 to 1 Mn at 1.81–1.95 Å, 0 to 1 Co at 1.80–1.91 Å
Volume 738.3 Å³ per formula unit, formation energy -1.976 eV/atom

MgCu6S6
Space group Cm (No. 8), 26 atoms in the conventional cell
Cell: a = 6.473 Å, b = 3.747 Å, c = 17.782 Å, β = 96.88 °
Mg ×2; neighbours 6 S at 2.63 Å
Cu ×2; neighbours 4 S at 2.34–2.36 Å
Cu ×2; neighbours 4 S at 2.28–2.30 Å
Cu ×2; neighbours 4 S at 2.34–2.36 Å
Cu ×2; neighbours 4 S at 2.28–2.30 Å
Cu ×2; neighbours 3 S at 2.19 Å
Cu ×2; neighbours 3 S at 2.19 Å
S ×2; neighbours 3 Cu at 2.35 Å, 3 Mg at 2.63 Å
S ×2; neighbours 1 S at 2.07 Å, 3 Cu at 2.28 Å
S ×2; neighbours 3 Cu at 2.35 Å, 3 Mg at 2.63 Å
S ×2; neighbours 1 S at 2.07 Å, 3 Cu at 2.28 Å
S ×2; neighbours 5 Cu at 2.19–2.34 Å
S ×2; neighbours 5 Cu at 2.19–2.34 Å
Volume 214.1 Å³ per formula unit, formation energy -0.471 eV/atom

Li3Al3H2P3O14F
Space group P1 (No. 1), 52 atoms in the conventional cell
Cell: a = 5.015 Å, b = 7.046 Å, c = 13.991 Å, α = 90.95 °, β = 93.42 °, γ = 106.64 °
Li ×1; neighbours 1 F at 1.93 Å, 4 O at 2.02–2.11 Å
Li ×1; neighbours 1 F at 1.92 Å, 4 O at 2.02–2.11 Å
Li ×1; neighbours 5 O at 1.96–2.11 Å
Li ×1; neighbours 5 O at 1.95–2.12 Å
Li ×1; neighbours 5 O at 1.96–2.08 Å
Li ×1; neighbours 5 O at 1.95–2.10 Å
Al ×1; neighbours 5 O at 1.83–1.92 Å, 1 F at 1.88 Å
Al ×1; neighbours 6 O at 1.85–1.92 Å
Al ×1; neighbours 5 O at 1.83–1.91 Å, 1 F at 1.88 Å
Al ×1; neighbours 5 O at 1.86–1.90 Å, 1 F at 1.89 Å
Al ×1; neighbours 6 O at 1.89–1.91 Å
Al ×1; neighbours 5 O at 1.86–1.90 Å, 1 F at 1.88 Å
P ×1; neighbours 4 O at 1.53–1.54 Å
P ×1; neighbours 4 O at 1.51–1.55 Å
P ×1; neighbours 4 O at 1.53 Å
P ×1; neighbours 4 O at 1.53 Å
P ×1; neighbours 4 O at 1.52–1.55 Å
P ×1; neighbours 4 O at 1.51–1.55 Å
H ×1; neighbours 1 O at 0.97 Å
H ×1; neighbours 1 O at 0.97 Å
H ×1; neighbours 1 O at 0.97 Å
H ×1; neighbours 1 O at 0.97 Å
O ×1; neighbours 1 P at 1.52 Å, 1 Al at 1.91 Å
O ×1; neighbours 1 P at 1.54 Å, 1 Al at 1.92 Å, 2 Li at 2.01–2.10 Å
O ×1; neighbours 1 P at 1.53 Å, 1 Al at 1.83 Å, 1 Li at 2.11 Å
O ×1; neighbours 1 P at 1.54 Å, 1 Al at 1.92 Å, 2 Li at 2.01–2.11 Å
O ×1; neighbours 1 P at 1.53 Å, 1 Al at 1.90 Å
O ×1; neighbours 1 P at 1.53 Å, 1 Al at 1.85 Å, 1 Li at 2.11 Å
O ×1; neighbours 1 P at 1.55 Å, 1 Al at 1.91 Å, 2 Li at 2.01–2.10 Å
O ×1; neighbours 1 P at 1.53 Å, 1 Al at 1.89 Å, 1 Li at 2.02 Å
O ×1; neighbours 1 P at 1.53 Å, 1 Al at 1.87 Å, 1 Li at 2.06 Å
O ×1; neighbours 1 P at 1.53 Å, 1 Al at 1.90 Å
O ×1; neighbours 1 P at 1.53 Å, 1 Al at 1.83 Å, 1 Li at 2.05 Å
O ×1; neighbours 1 H at 0.97 Å, 2 Al at 1.88 Å, 1 Li at 1.95 Å
O ×1; neighbours 1 P at 1.53 Å, 1 Al at 1.89 Å, 1 Li at 2.02 Å
O ×1; neighbours 1 P at 1.53 Å, 1 Al at 1.90 Å, 1 Li at 2.07 Å
O ×1; neighbours 1 H at 0.97 Å, 2 Al at 1.89 Å, 1 Li at 1.96 Å
O ×1; neighbours 1 P at 1.53 Å, 1 Al at 1.85 Å, 1 Li at 2.06 Å
O ×1; neighbours 1 H at 0.97 Å, 2 Al at 1.88 Å, 1 Li at 1.96 Å
O ×1; neighbours 1 P at 1.53 Å, 1 Al at 1.89 Å, 1 Li at 2.06 Å
O ×1; neighbours 1 P at 1.53 Å, 1 Al at 1.87 Å, 1 Li at 2.06 Å
O ×1; neighbours 1 P at 1.55 Å, 1 Al at 1.90 Å, 2 Li at 2.07–2.10 Å
O ×1; neighbours 1 P at 1.53 Å, 1 Al at 1.85 Å, 1 Li at 2.06 Å
O ×1; neighbours 1 H at 0.97 Å, 2 Al at 1.87 Å, 1 Li at 1.95 Å
O ×1; neighbours 1 P at 1.54 Å, 1 Al at 1.91 Å, 2 Li at 2.06–2.12 Å
O ×1; neighbours 1 P at 1.51 Å, 1 Al at 1.86 Å
O ×1; neighbours 1 P at 1.53 Å, 1 Al at 1.84 Å, 1 Li at 2.04 Å
O ×1; neighbours 1 P at 1.55 Å, 1 Al at 1.90 Å, 2 Li at 2.02–2.08 Å
O ×1; neighbours 1 P at 1.51 Å, 1 Al at 1.86 Å
O ×1; neighbours 1 P at 1.53 Å, 1 Al at 1.90 Å
F ×1; neighbours 2 Al at 1.88 Å, 1 Li at 1.92 Å
F ×1; neighbours 2 Al at 1.88 Å, 1 Li at 1.93 Å
Volume 236.3 Å³ per formula unit, formation energy -2.816 eV/atom

Mn3P4O16
Space group P-1 (No. 2), 46 atoms in the conventional cell
Cell: a = 6.191 Å, b = 9.846 Å, c = 10.645 Å, α = 88.99 °, β = 89.01 °, γ = 73.95 °
Mn ×2; neighbours 6 O at 1.78–1.99 Å
Mn ×1; neighbours 6 O at 1.86–2.14 Å
Mn ×2; neighbours 6 O at 1.78–2.03 Å
Mn ×1; neighbours 6 O at 1.84–2.09 Å
P ×2; neighbours 4 O at 1.46–1.59 Å
P ×2; neighbours 4 O at 1.50–1.59 Å
P ×2; neighbours 4 O at 1.52–1.55 Å
P ×2; neighbours 4 O at 1.50–1.58 Å
O ×2; neighbours 1 P at 1.52 Å, 1 Mn at 1.88 Å
O ×2; neighbours 1 P at 1.58 Å, 2 Mn at 1.94–2.09 Å
O ×2; neighbours 1 P at 1.58 Å, 1 Mn at 1.78 Å
O ×2; neighbours 1 P at 1.50 Å, 1 Mn at 1.89 Å
O ×2; neighbours 1 P at 1.46 Å
O ×2; neighbours 1 P at 1.57 Å, 2 Mn at 1.99–2.14 Å
O ×2; neighbours 1 P at 1.53 Å, 1 Mn at 1.86 Å
O ×2; neighbours 1 P at 1.58 Å, 2 Mn at 1.97–2.03 Å
O ×2; neighbours 1 P at 1.50 Å, 1 Mn at 1.89 Å
O ×2; neighbours 1 P at 1.55 Å, 1 Mn at 1.84 Å
O ×2; neighbours 1 P at 1.53 Å, 1 Mn at 1.88 Å
O ×2; neighbours 1 P at 1.59 Å, 2 Mn at 1.93–2.04 Å
O ×2; neighbours 1 P at 1.59 Å, 1 Mn at 1.78 Å
O ×2; neighbours 1 P at 1.50 Å, 1 Mn at 1.89 Å
O ×2; neighbours 1 P at 1.55 Å
O ×2; neighbours 1 P at 1.50 Å, 1 Mn at 1.89 Å
Volume 311.8 Å³ per formula unit, formation energy -2.032 eV/atom

TmN7O15
Space group P1 (No. 1), 69 atoms in the conventional cell
Cell: a = 8.840 Å, b = 10.984 Å, c = 11.030 Å, α = 60.54 °, β = 88.55 °, γ = 89.73 °
Tm: neighbours 9 O at 2.22–2.65 Å
N: neighbours 0 to 3 O at 1.07–1.31 Å
O: neighbours 1 N at 1.07–1.31 Å, 0 to 1 Tm at 2.22–2.65 Å
Volume 310.7 Å³ per formula unit, formation energy -0.340 eV/atom

RbSm2Br5
Space group P2_1/c (No. 14), 32 atoms in the conventional cell
Cell: a = 9.345 Å, b = 8.251 Å, c = 13.175 Å, β = 90.19 °
Rb ×4; neighbours 9 Br at 3.35–3.98 Å
Sm ×4; neighbours 8 Br at 3.10–3.24 Å
Sm ×4; neighbours 7 Br at 3.01–3.17 Å
Br ×4; neighbours 2 Sm at 3.01–3.08 Å, 3 Rb at 3.35–3.98 Å
Br ×4; neighbours 3 Sm at 3.07–3.24 Å, 2 Rb at 3.47–3.82 Å
Br ×4; neighbours 3 Sm at 3.11–3.19 Å, 2 Rb at 3.43–3.52 Å
Br ×4; neighbours 3 Sm at 3.10–3.17 Å, 2 Rb at 3.47–3.55 Å
Br ×4; neighbours 4 Sm at 3.06–3.21 Å
Volume 254.0 Å³ per formula unit, formation energy -2.285 eV/atom

LiCeS2O9
Space group P2_1/c (No. 14), 52 atoms in the conventional cell
Cell: a = 8.217 Å, b = 4.492 Å, c = 17.768 Å, β = 95.77 °
Li ×4; neighbours 4 O at 1.88–2.04 Å
Ce ×4; neighbours 10 O at 2.08–3.06 Å
S ×4; neighbours 4 O at 1.43–1.51 Å
S ×4; neighbours 4 O at 1.46–1.49 Å
O ×4; neighbours 1 S at 1.43 Å, 1 Li at 1.88 Å
O ×4; neighbours 1 S at 1.51 Å, 2 Ce at 2.49–2.52 Å
O ×4; neighbours 1 S at 1.47 Å, 1 Ce at 2.32 Å
O ×4; neighbours 1 S at 1.48 Å, 2 Ce at 2.40–3.06 Å
O ×4; neighbours 1 S at 1.46 Å, 2 Li at 1.92 Å
O ×4; neighbours 1 S at 1.47 Å, 1 Ce at 2.34 Å
O ×4; neighbours 1 S at 1.47 Å, 1 Li at 2.04 Å, 1 Ce at 2.66 Å
O ×4; neighbours 1 S at 1.49 Å, 2 Ce at 2.49–2.67 Å
O ×4; neighbours 1 Ce at 2.08 Å
Volume 163.1 Å³ per formula unit, formation energy -2.016 eV/atom

NiC6O6
Space group P1 (No. 1), 26 atoms in the conventional cell
Cell: a = 6.018 Å, b = 6.088 Å, c = 14.869 Å, α = 97.66 °, β = 97.50 °, γ = 102.21 °
Ni ×1; neighbours 2 C at 1.73 Å
Ni ×1; neighbours 2 C at 1.73 Å
C ×1; neighbours 1 O at 1.13 Å
C ×1; neighbours 1 O at 1.13 Å
C ×1; neighbours 1 C at 1.32 Å, 1 Ni at 1.73 Å
C ×1; neighbours 1 O at 1.13 Å
C ×1; neighbours 1 C at 1.32 Å, 1 Ni at 1.73 Å
C ×1; neighbours 1 O at 1.13 Å
C ×1; neighbours 1 O at 1.16 Å, 1 C at 1.32 Å
C ×1; neighbours 1 C at 1.32 Å, 1 Ni at 1.73 Å
C ×1; neighbours 1 O at 1.16 Å, 1 C at 1.32 Å
C ×1; neighbours 1 C at 1.32 Å, 1 Ni at 1.73 Å
C ×1; neighbours 1 O at 1.16 Å, 1 C at 1.32 Å
C ×1; neighbours 1 O at 1.16 Å, 1 C at 1.32 Å
O ×1; neighbours 1 O at 1.21 Å
O ×1; neighbours 1 O at 1.21 Å
O ×1; neighbours 1 C at 1.16 Å
O ×1; neighbours 1 O at 1.21 Å
O ×1; neighbours 1 C at 1.16 Å
O ×1; neighbours 1 O at 1.21 Å
O ×1; neighbours 1 C at 1.13 Å
O ×1; neighbours 1 C at 1.16 Å
O ×1; neighbours 1 C at 1.13 Å
O ×1; neighbours 1 C at 1.16 Å
O ×1; neighbours 1 C at 1.13 Å
O ×1; neighbours 1 C at 1.13 Å
Volume 260.3 Å³ per formula unit, formation energy 0.186 eV/atom